# Crystal structures (calculated, from a machine-learned potential, ±0.07 eV/atom)

UNiGe
Space group Pnma (No. 62), 12 atoms in the conventional cell
Cell: a = 6.953 Å, b = 4.237 Å, c = 7.096 Å
U ×4 at 0.9855 0.7500 0.1991; neighbours 6 Ni at 2.88–3.22 Å, 6 Ge at 2.97–3.06 Å, 8 U at 3.54–4.77 Å
Ni ×4 at 0.1868 0.7500 0.5815; neighbours 4 Ge at 2.45–2.65 Å, 6 U at 2.88–3.22 Å
Ge ×4 at 0.8055 0.7500 0.5920; neighbours 4 Ni at 2.45–2.65 Å, 6 U at 2.97–3.06 Å
Volume 52.3 Å³ per formula unit, formation energy -0.590 eV/atom

UNiGe
Space group C2/m (No. 12), 12 atoms in the conventional cell
Cell: a = 9.925 Å, b = 4.108 Å, c = 6.771 Å, β = 130.76 °
U ×4 at 0.9442 0.5000 0.1774; neighbours 6 Ni at 2.87–3.33 Å, 6 Ge at 2.97–3.13 Å, 6 U at 3.24–4.11 Å
Ni ×4 at 0.8362 0.0000 0.7814; neighbours 3 Ge at 2.43–2.57 Å, 1 Ni at 2.60 Å, 6 U at 2.87–3.33 Å
Ge ×4 at 0.6652 0.5000 0.5996; neighbours 3 Ni at 2.43–2.57 Å, 1 Ge at 2.61 Å, 6 U at 2.97–3.13 Å
Volume 52.3 Å³ per formula unit, formation energy -0.501 eV/atom